CaTS3O12 in R3c (No. 161): T = Ti, Zr and Hf (calculated, machine-learned potential, ±0.7 kcal/mol per atom)

CaTiS3O12: a 8.568 Å; c 22.866 Å; volume per formula unit 242.3 Å³; formation energy -833 kcal/mol. CaZrS3O12: a 8.906 Å; c 23.622 Å; volume per formula unit 270.4 Å³; formation energy -884 kcal/mol. CaHfS3O12: a 8.876 Å; c 23.566 Å; volume per formula unit 268.0 Å³; formation energy -891 kcal/mol.

Relaxed crystal structures (±0.03 eV/atom)

CaTb2S4
Space group I-42d (No. 122), 28 atoms in the conventional cell
Cell: a = 8.326 Å, c = 8.350 Å
Ca ×4 at 0.5000 0.0000 0.7500; neighbours 8 S at 2.79–3.03 Å
Tb ×8 at 0.2500 0.8725 0.3750; neighbours 8 S at 2.75–2.99 Å
S ×16 at 0.6779 0.0729 0.0588; neighbours 4 Tb at 2.75–2.99 Å, 2 Ca at 2.79–3.03 Å
Volume 144.7 Å³ per formula unit, formation energy -2.394 eV/atom

Ca3Ti8S16
Space group C2/m (No. 12), 54 atoms in the conventional cell
Cell: a = 11.860 Å, b = 6.957 Å, c = 13.407 Å, β = 91.25 °
Ca ×2 at 0.5000 0.0000 0.0000; neighbours 6 S at 2.78 Å
Ca ×4 at 0.7500 0.2500 0.5000; neighbours 6 S at 2.74–2.79 Å
Ti ×4 at 0.0061 0.0000 0.7506; neighbours 6 S at 2.40–2.50 Å
Ti ×4 at 0.5042 0.0000 0.7458; neighbours 6 S at 2.44–2.48 Å
Ti ×8 at 0.7442 0.2550 0.7553; neighbours 6 S at 2.40–2.53 Å
S ×4 at 0.1707 0.0000 0.3540; neighbours 3 Ti at 2.50–2.53 Å, 2 Ca at 2.77 Å
S ×4 at 0.1684 0.0000 0.8609; neighbours 3 Ti at 2.40 Å
S ×4 at 0.6705 0.0000 0.3569; neighbours 3 Ti at 2.46–2.50 Å, 2 Ca at 2.74 Å
S ×4 at 0.6695 0.0000 0.8588; neighbours 3 Ti at 2.43–2.45 Å, 1 Ca at 2.79 Å
S ×8 at 0.4201 0.7481 0.3597; neighbours 3 Ti at 2.44–2.46 Å, 1 Ca at 2.79 Å
S ×8 at 0.4198 0.7494 0.8530; neighbours 3 Ti at 2.44–2.48 Å, 1 Ca at 2.78 Å
Volume 553.0 Å³ per formula unit, formation energy -1.690 eV/atom

CaTi2S4
Space group I4_1/amd (No. 141), 28 atoms in the conventional cell, origin choice 2
Cell: a = 7.411 Å, c = 11.189 Å
Ca ×4 at 0.5000 0.7500 0.8750; neighbours 4 S at 2.62 Å
Ti ×8 at 0.7500 0.7500 0.2500; neighbours 6 S at 2.51–2.54 Å
S ×16 at 0.5000 0.5236 0.2736; neighbours 3 Ti at 2.51–2.54 Å, 1 Ca at 2.62 Å
Volume 153.6 Å³ per formula unit, formation energy -1.603 eV/atom

Ca3Ti4S8
Space group C2/m (No. 12), 30 atoms in the conventional cell
Cell: a = 12.347 Å, b = 7.166 Å, c = 8.967 Å, β = 132.78 °
Ca ×4 at 0.2500 0.7500 0.5000; neighbours 6 S at 2.71–2.82 Å
Ca ×2 at 0.0000 0.5000 0.5000; neighbours 6 S at 2.79 Å
Ti ×4 at 0.5000 0.2810 0.0000; neighbours 6 S at 2.45–2.65 Å
Ti ×4 at 0.2357 0.0000 0.9902; neighbours 6 S at 2.45–2.63 Å
S ×8 at 0.7266 0.2471 0.7845; neighbours 3 Ti at 2.48–2.53 Å, 2 Ca at 2.76–2.79 Å
S ×4 at 0.4782 0.0000 0.7897; neighbours 3 Ti at 2.63–2.65 Å, 3 Ca at 2.79–2.82 Å
S ×4 at 0.4669 0.5000 0.7621; neighbours 3 Ti at 2.45 Å, 2 Ca at 2.71 Å
Volume 291.1 Å³ per formula unit, formation energy -1.790 eV/atom